Crystal structure (calculated, ±1.2 kcal/mol per atom)

Sm3TiSb5
Space group P6_3/mcm (No. 193), 18 atoms in the conventional cell
Cell: a = 9.254 Å, c = 6.115 Å
Sm ×6; neighbours 9 Sb at 3.13–3.34 Å, 6 Sm at 3.75–4.68 Å, 2 Ti at 3.86 Å
Ti ×2; neighbours 6 Sb at 2.82 Å, 2 Ti at 3.06 Å, 6 Sm at 3.86 Å
Sb ×6; neighbours 2 Ti at 2.82 Å, 5 Sm at 3.13–3.34 Å
Sb ×4; neighbours 2 Sb at 3.06 Å, 6 Sm at 3.26 Å
Volume 226.8 Å³ per formula unit, formation energy -225 kcal/mol
Same arrangement of atoms: U3MnSb5, Nd3NbSb5, U3TiSb5